# Relaxed crystal structures (computed, machine-learned potential, ±1.2 kcal/mol per atom)

### PrEuAg2
Space group Fm-3m (No. 225), 16 atoms in the conventional cell
Cell: a = 7.489 Å
Pr ×4; neighbours 8 Ag at 3.24 Å, 6 Eu at 3.74 Å
Eu ×4; neighbours 8 Ag at 3.24 Å, 6 Pr at 3.74 Å
Ag ×8; neighbours 4 Pr at 3.24 Å, 4 Eu at 3.24 Å
Volume 105.0 Å³ per formula unit, formation energy −21 kcal/mol

### Eu2RhAg
Space group Fm-3m (No. 225), 16 atoms in the conventional cell
Cell: a = 7.257 Å
Eu ×8; neighbours 4 Ag at 3.14 Å, 4 Rh at 3.14 Å, 6 Eu at 3.63 Å
Ag ×4; neighbours 8 Eu at 3.14 Å
Rh ×4; neighbours 8 Eu at 3.14 Å
Volume 95.5 Å³ per formula unit, formation energy −21 kcal/mol

### EuAgSb
Space group P6_3/mmc (No. 194), 6 atoms in the conventional cell
Cell: a = 4.727 Å, c = 8.296 Å
Eu ×2; neighbours 6 Ag at 3.43 Å, 6 Sb at 3.43 Å, 8 Eu at 4.15–4.73 Å
Ag ×2; neighbours 3 Sb at 2.73 Å, 6 Eu at 3.43 Å
Sb ×2; neighbours 3 Ag at 2.73 Å, 6 Eu at 3.43 Å
Volume 80.3 Å³ per formula unit, formation energy −61 kcal/mol

### Eu2AgSb
Space group Fm-3m (No. 225), 16 atoms in the conventional cell
Cell: a = 7.738 Å
Eu ×8; neighbours 4 Ag at 3.35 Å, 4 Sb at 3.35 Å, 6 Eu at 3.87 Å
Ag ×4; neighbours 8 Eu at 3.35 Å
Sb ×4; neighbours 8 Eu at 3.35 Å
Volume 115.8 Å³ per formula unit, formation energy −75 kcal/mol

### EuAgSi
Space group P-6m2 (No. 187), 3 atoms in the conventional cell
Cell: a = 4.558 Å, c = 3.719 Å
Eu ×1; neighbours 6 Si at 3.22 Å, 6 Ag at 3.22 Å, 8 Eu at 3.72–4.56 Å
Si ×1; neighbours 3 Ag at 2.63 Å, 6 Eu at 3.22 Å
Ag ×1; neighbours 3 Si at 2.63 Å, 6 Eu at 3.22 Å
Volume 66.9 Å³ per formula unit, formation energy −23 kcal/mol

### Eu2AgSn
Space group Fm-3m (No. 225), 16 atoms in the conventional cell
Cell: a = 7.754 Å
Eu ×8; neighbours 4 Ag at 3.36 Å, 4 Sn at 3.36 Å, 6 Eu at 3.88 Å
Ag ×4; neighbours 8 Eu at 3.36 Å
Sn ×4; neighbours 8 Eu at 3.36 Å
Volume 116.5 Å³ per formula unit, formation energy −51 kcal/mol

### YbEuAg2
Space group Fm-3m (No. 225), 16 atoms in the conventional cell
Cell: a = 7.469 Å
Yb ×4; neighbours 8 Ag at 3.23 Å, 6 Eu at 3.73 Å
Eu ×4; neighbours 8 Ag at 3.23 Å, 6 Yb at 3.73 Å
Ag ×8; neighbours 4 Yb at 3.23 Å, 4 Eu at 3.23 Å
Volume 104.2 Å³ per formula unit, formation energy −23 kcal/mol

### Eu2AgZn
Space group Fm-3m (No. 225), 16 atoms in the conventional cell
Cell: a = 7.598 Å
Eu ×8; neighbours 4 Ag at 3.29 Å, 4 Zn at 3.29 Å, 6 Eu at 3.80 Å
Zn ×4; neighbours 8 Eu at 3.29 Å
Ag ×4; neighbours 8 Eu at 3.29 Å
Volume 109.7 Å³ per formula unit, formation energy −21 kcal/mol